Relaxed crystal structure (calculated, from a machine-learned potential, ±0.03 eV per atom)

### Li3Mn3P4O16
Space group P1 (No. 1), 78 atoms in the conventional cell
Cell: a = 7.977 Å, b = 8.761 Å, c = 12.737 Å, α = 84.78 °, β = 89.89 °, γ = 89.91 °
Li: neighbours 5 O at 1.81–2.37 Å
Mn: neighbours 5 to 6 O at 1.84–2.39 Å
P: neighbours 4 O at 1.47–1.61 Å
O: neighbours 1 P at 1.47–1.61 Å, 0 to 2 Li at 1.81–2.37 Å, 0 to 2 Mn at 1.84–2.39 Å
Volume 295.5 Å³ per formula unit, formation energy -63.62 eV per formula unit